# Relaxed crystal structure (computed, from a machine-learned potential, ±0.05 eV per atom)

### Zn3H10C10O13
Space group P2_1/c (No. 14), 144 atoms in the conventional cell
Cell: a = 11.132 Å, b = 9.687 Å, c = 18.227 Å, β = 126.60 °
Zn ×4 at 0.8763 0.9198 0.6322; neighbours 6 O at 2.04–2.11 Å
Zn ×4 at 0.0745 0.1052 0.8119; neighbours 6 O at 2.02–2.16 Å
Zn ×2 at 0.0000 0.0000 0.5000; neighbours 6 O at 2.07–2.10 Å
Zn ×2 at 0.5000 0.0000 0.5000; neighbours 6 O at 2.07–2.11 Å
H ×4 at 0.9945 0.7417 0.8696; neighbours 1 C at 1.09 Å
H ×4 at 0.3095 0.0382 0.7738; neighbours 1 C at 1.10 Å
H ×4 at 0.9959 0.5966 0.5492; neighbours 1 C at 1.09 Å
H ×4 at 0.7539 0.2034 0.7384; neighbours 1 C at 1.10 Å
H ×4 at 0.7427 0.1747 0.4274; neighbours 1 C at 1.09 Å
H ×4 at 0.5008 0.6985 0.4974; neighbours 1 C at 1.09 Å
H ×4 at 0.6799 0.4300 0.4611; neighbours 1 C at 1.08 Å
H ×4 at 0.5884 0.3592 0.2888; neighbours 1 C at 1.08 Å
H ×4 at 0.5717 0.6062 0.2096; neighbours 1 C at 1.08 Å
H ×4 at 0.6563 0.7982 0.3437; neighbours 1 C at 1.08 Å
C ×4 at 0.6568 0.4906 0.4046; neighbours 1 H at 1.08 Å, 1 C at 1.36 Å, 1 O at 1.36 Å
C ×4 at 0.6127 0.4603 0.3191; neighbours 1 H at 1.08 Å, 2 C at 1.36–1.44 Å
C ×4 at 0.6036 0.5899 0.2776; neighbours 1 H at 1.08 Å, 2 C at 1.36–1.44 Å
C ×4 at 0.6432 0.6879 0.3414; neighbours 1 H at 1.08 Å, 1 C at 1.36 Å, 1 O at 1.36 Å
C ×4 at 0.9927 0.8246 0.8282; neighbours 1 H at 1.09 Å, 2 O at 1.25–1.27 Å
C ×4 at 0.1983 0.0154 0.7108; neighbours 1 H at 1.10 Å, 2 O at 1.24–1.27 Å
C ×4 at 0.9824 0.7072 0.5545; neighbours 1 H at 1.09 Å, 2 O at 1.24–1.28 Å
C ×4 at 0.7307 0.1316 0.6847; neighbours 1 H at 1.10 Å, 2 O at 1.24–1.27 Å
C ×4 at 0.7297 0.1089 0.4709; neighbours 1 H at 1.09 Å, 2 O at 1.24–1.28 Å
C ×4 at 0.6201 0.7169 0.5495; neighbours 1 H at 1.09 Å, 2 O at 1.24–1.28 Å
O ×4 at 0.6758 0.6292 0.4193; neighbours 2 C at 1.36 Å
O ×4 at 0.9303 0.7986 0.7445; neighbours 1 C at 1.27 Å, 2 Zn at 2.11 Å
O ×4 at 0.0516 0.9361 0.8676; neighbours 1 C at 1.25 Å, 1 Zn at 2.02 Å
O ×4 at 0.0931 0.0023 0.7190; neighbours 1 C at 1.27 Å, 2 Zn at 2.08–2.10 Å
O ×4 at 0.1849 0.0045 0.6385; neighbours 1 C at 1.24 Å, 1 Zn at 2.10 Å
O ×4 at 0.9627 0.7416 0.6143; neighbours 1 C at 1.28 Å, 2 Zn at 2.09 Å
O ×4 at 0.9894 0.7875 0.5043; neighbours 1 C at 1.24 Å, 1 Zn at 2.07 Å
O ×4 at 0.8451 0.0837 0.6937; neighbours 1 C at 1.27 Å, 2 Zn at 2.09–2.16 Å
O ×4 at 0.5983 0.1055 0.6222; neighbours 1 C at 1.24 Å, 1 Zn at 2.07 Å
O ×4 at 0.8389 0.0275 0.5239; neighbours 1 C at 1.28 Å, 2 Zn at 2.04–2.10 Å
O ×4 at 0.6142 0.1201 0.4656; neighbours 1 C at 1.24 Å, 1 Zn at 2.08 Å
O ×4 at 0.6628 0.8422 0.5595; neighbours 1 C at 1.28 Å, 2 Zn at 2.05–2.11 Å
O ×4 at 0.7001 0.6160 0.5933; neighbours 1 C at 1.24 Å, 1 Zn at 2.03 Å
Volume 394.5 Å³ per formula unit, formation energy -33.18 eV per formula unit